Relaxed crystal structures (computed, ±0.03 eV per atom)

Na15Zn4Ta8Si9P9O72
Space group P1 (No. 1), 117 atoms in the conventional cell
Cell: a = 8.840 Å, b = 8.840 Å, c = 21.968 Å, α = 89.63 °, β = 89.53 °, γ = 60.17 °
Na: neighbours 5 to 8 O at 2.21–3.05 Å
Ta: neighbours 6 O at 1.87–2.11 Å
Zn: neighbours 4 to 6 O at 1.91–2.30 Å
Si: neighbours 4 O at 1.56–1.67 Å
P: neighbours 4 O at 1.48–1.59 Å
O: neighbours 0 to 1 P at 1.48–1.59 Å, 0 to 1 Zn at 1.91–2.30 Å, 0 to 3 Na at 2.21–3.05 Å, 0 to 1 Ta at 1.87–2.11 Å, 0 to 1 Si at 1.56–1.67 Å
Volume 1489.3 Å³ per formula unit, formation energy -320.61 eV per formula unit

---

Na3ZnTaSiP2O12
Space group Cc (No. 9), 80 atoms in the conventional cell
Cell: a = 15.229 Å, b = 8.810 Å, c = 8.823 Å, β = 124.04 °
Na ×4 at 0.7488 0.2674 0.4778; neighbours 6 O at 2.23–2.54 Å
Na ×4 at 0.9967 0.3698 0.7314; neighbours 7 O at 2.29–2.99 Å
Na ×4 at 0.3288 0.5613 0.9002; neighbours 9 O at 2.33–3.00 Å
Ta ×4 at 0.1046 0.2442 0.1476; neighbours 6 O at 1.91–2.08 Å
Zn ×4 at 0.8922 0.2706 0.3412; neighbours 5 O at 1.86–2.17 Å
Si ×4 at 0.8539 0.6101 0.4479; neighbours 4 O at 1.56–1.69 Å
P ×4 at 0.9970 0.0303 0.7819; neighbours 4 O at 1.49–1.59 Å
P ×4 at 0.1454 0.5995 0.0476; neighbours 4 O at 1.49–1.60 Å
O ×4 at 0.8505 0.4300 0.4482; neighbours 1 Si at 1.59 Å, 1 Zn at 1.98 Å, 2 Na at 2.23–2.29 Å
O ×4 at 0.1520 0.4212 0.0521; neighbours 1 P at 1.57 Å, 1 Ta at 2.08 Å, 3 Na at 2.51–2.73 Å
O ×4 at 0.0551 0.9214 0.7202; neighbours 1 P at 1.59 Å, 1 Ta at 1.91 Å, 1 Na at 3.00 Å
O ×4 at 0.9541 0.9396 0.8687; neighbours 1 P at 1.49 Å, 1 Zn at 2.03 Å, 1 Na at 2.34 Å
O ×4 at 0.2414 0.6554 0.2238; neighbours 1 P at 1.50 Å, 1 Zn at 2.17 Å, 2 Na at 2.35–2.39 Å
O ×4 at 0.7519 0.6849 0.2557; neighbours 1 Si at 1.67 Å, 1 Ta at 1.95 Å, 2 Na at 2.46–2.52 Å
O ×4 at 0.1422 0.6373 0.8677; neighbours 1 P at 1.60 Å, 1 Ta at 1.99 Å, 2 Na at 2.77–2.99 Å
O ×4 at 0.8537 0.6953 0.6029; neighbours 1 Si at 1.56 Å, 1 Zn at 1.86 Å, 1 Na at 2.68 Å
O ×4 at 0.0446 0.6504 0.0232; neighbours 1 P at 1.49 Å, 1 Zn at 2.07 Å, 1 Na at 2.33 Å
O ×4 at 0.9650 0.6736 0.4698; neighbours 1 Si at 1.69 Å, 1 Ta at 1.94 Å, 2 Na at 2.44–2.95 Å
O ×4 at 0.9146 0.1254 0.6238; neighbours 1 P at 1.50 Å, 3 Na at 2.33–2.44 Å
O ×4 at 0.0876 0.1355 0.9282; neighbours 1 P at 1.56 Å, 1 Ta at 2.04 Å, 2 Na at 2.40–2.55 Å
Volume 245.2 Å³ per formula unit, formation energy -52.18 eV per formula unit

---

Na3ZnTaSiP2O12
Space group Cc (No. 9), 240 atoms in the conventional cell
Cell: a = 15.447 Å, b = 8.860 Å, c = 21.591 Å, β = 90.56 °
Na ×4 at 0.0077 0.0034 0.5066; neighbours 6 O at 2.29–2.75 Å
Na ×4 at 0.1722 0.4879 0.1765; neighbours 6 O at 2.29–2.59 Å
Na ×4 at 0.3265 0.0532 0.8432; neighbours 6 O at 2.27–2.76 Å
Na ×4 at 0.0103 0.6447 0.7591; neighbours 7 O at 2.29–2.93 Å
Na ×4 at 0.3091 0.6977 0.7720; neighbours 7 O at 2.33–2.87 Å
Na ×4 at 0.1790 0.1502 0.4119; neighbours 8 O at 2.28–2.92 Å
Na ×4 at 0.4785 0.1576 0.4187; neighbours 8 O at 2.26–2.97 Å
Na ×4 at 0.3462 0.6196 0.0802; neighbours 7 O at 2.31–2.97 Å
Na ×4 at 0.0116 0.6811 0.0897; neighbours 7 O at 2.23–2.82 Å
Ta ×4 at 0.4989 0.4911 0.3520; neighbours 6 O at 1.88–2.10 Å
Ta ×4 at 0.1690 0.4933 0.0222; neighbours 6 O at 1.92–2.06 Å
Ta ×4 at 0.3359 0.0045 0.6864; neighbours 6 O at 1.89–2.07 Å
Zn ×4 at 0.0055 0.0093 0.6463; neighbours 5 O at 1.93–2.15 Å
Zn ×4 at 0.1628 0.5124 0.3166; neighbours 5 O at 1.93–2.20 Å
Zn ×4 at 0.3329 0.9829 0.9828; neighbours 6 O at 1.95–2.21 Å
Si ×4 at 0.0029 0.3044 0.7436; neighbours 4 O at 1.56–1.70 Å
Si ×4 at 0.3107 0.3574 0.4149; neighbours 4 O at 1.58–1.67 Å
Si ×4 at 0.4847 0.8405 0.0795; neighbours 4 O at 1.57–1.71 Å
P ×4 at 0.3569 0.3630 0.7421; neighbours 4 O at 1.49–1.60 Å
P ×4 at 0.1501 0.8776 0.7514; neighbours 4 O at 1.48–1.58 Å
P ×4 at 0.1638 0.7967 0.4141; neighbours 4 O at 1.48–1.59 Å
P ×4 at 0.0182 0.3441 0.4179; neighbours 4 O at 1.50–1.60 Å
P ×4 at 0.3242 0.2752 0.0818; neighbours 4 O at 1.47–1.59 Å
P ×4 at 0.1876 0.8425 0.0780; neighbours 4 O at 1.49–1.58 Å
O ×4 at 0.4976 0.7106 0.6824; neighbours 1 Si at 1.56 Å, 1 Zn at 1.95 Å, 1 Na at 2.23 Å
O ×4 at 0.3929 0.4129 0.6815; neighbours 1 P at 1.49 Å, 1 Zn at 2.09 Å, 1 Na at 2.31 Å
O ×4 at 0.0964 0.9313 0.6990; neighbours 1 P at 1.48 Å, 1 Zn at 1.93 Å
O ×4 at 0.4898 0.3141 0.3047; neighbours 1 Si at 1.70 Å, 1 Ta at 1.88 Å, 2 Na at 2.83–2.87 Å
O ×4 at 0.1097 0.0666 0.3144; neighbours 1 P at 1.58 Å, 1 Ta at 2.01 Å, 1 Na at 2.47 Å
O ×4 at 0.4289 0.6138 0.2950; neighbours 1 P at 1.60 Å, 1 Ta at 1.96 Å, 1 Na at 2.60 Å
O ×4 at 0.1712 0.7112 0.3553; neighbours 1 P at 1.48 Å, 1 Zn at 1.95 Å
O ×4 at 0.0508 0.4220 0.3605; neighbours 1 P at 1.51 Å, 1 Zn at 2.14 Å, 2 Na at 2.35–2.69 Å
O ×4 at 0.2415 0.3840 0.3619; neighbours 1 Si at 1.58 Å, 1 Zn at 1.93 Å, 2 Na at 2.33–2.53 Å
O ×4 at 0.1566 0.3182 0.9702; neighbours 1 P at 1.59 Å, 1 Ta at 1.92 Å, 1 Na at 2.97 Å
O ×4 at 0.2691 0.5734 0.9804; neighbours 1 Si at 1.67 Å, 1 Ta at 1.93 Å, 1 Na at 2.49 Å
O ×4 at 0.0817 0.6138 0.9740; neighbours 1 P at 1.60 Å, 1 Ta at 2.00 Å, 2 Na at 2.80–2.91 Å
O ×4 at 0.3088 0.1596 0.0338; neighbours 1 P at 1.47 Å, 1 Zn at 1.95 Å
O ×4 at 0.2279 0.8743 0.0168; neighbours 1 P at 1.49 Å, 1 Zn at 2.03 Å, 1 Na at 2.39 Å
O ×4 at 0.4325 0.8777 0.0184; neighbours 1 Si at 1.57 Å, 1 Zn at 1.95 Å, 2 Na at 2.29–2.97 Å
O ×4 at 0.3214 0.8061 0.6472; neighbours 1 P at 1.59 Å, 1 Ta at 1.96 Å, 1 Na at 2.87 Å
O ×4 at 0.4299 0.0759 0.6391; neighbours 1 Si at 1.71 Å, 1 Ta at 1.89 Å, 2 Na at 2.82–2.93 Å
O ×4 at 0.2481 0.1028 0.6326; neighbours 1 P at 1.57 Å, 1 Ta at 1.98 Å
O ×4 at 0.4060 0.6334 0.5745; neighbours 1 P at 1.51 Å, 3 Na at 2.34–2.45 Å
O ×4 at 0.4946 0.3358 0.5873; neighbours 1 Si at 1.58 Å, 1 Zn at 2.00 Å, 2 Na at 2.30–2.33 Å
O ×4 at 0.0963 0.1017 0.5820; neighbours 1 P at 1.50 Å, 1 Zn at 2.15 Å, 2 Na at 2.29–2.33 Å
O ×4 at 0.0726 0.8775 0.4163; neighbours 1 P at 1.58 Å, 1 Ta at 2.05 Å, 3 Na at 2.43–2.92 Å
O ×4 at 0.0266 0.1695 0.4133; neighbours 1 P at 1.56 Å, 1 Ta at 2.10 Å, 2 Na at 2.36–2.51 Å
O ×4 at 0.4041 0.4481 0.4048; neighbours 1 Si at 1.67 Å, 1 Ta at 1.90 Å, 2 Na at 2.75–2.83 Å
O ×4 at 0.0815 0.5814 0.2503; neighbours 1 Si at 1.59 Å, 1 Zn at 1.99 Å, 2 Na at 2.29 Å
O ×4 at 0.1578 0.2926 0.2523; neighbours 1 P at 1.51 Å, 3 Na at 2.35–2.39 Å
O ×4 at 0.2750 0.5555 0.2571; neighbours 1 P at 1.49 Å, 1 Zn at 2.20 Å, 2 Na at 2.33–2.42 Å
O ×4 at 0.2467 0.3897 0.0836; neighbours 1 P at 1.57 Å, 1 Ta at 2.00 Å, 2 Na at 2.48–2.55 Å
O ×4 at 0.1855 0.6649 0.0858; neighbours 1 P at 1.58 Å, 1 Ta at 2.06 Å, 3 Na at 2.52–2.69 Å
O ×4 at 0.0765 0.4366 0.0797; neighbours 1 Si at 1.65 Å, 1 Ta at 1.97 Å, 2 Na at 2.40–2.59 Å
O ×4 at 0.2331 0.0880 0.9223; neighbours 1 P at 1.49 Å, 1 Zn at 2.21 Å, 2 Na at 2.27 Å
O ×4 at 0.3328 0.8195 0.9137; neighbours 1 Si at 1.60 Å, 1 Zn at 2.08 Å, 3 Na at 2.26–2.57 Å
O ×4 at 0.4265 0.1101 0.9295; neighbours 1 P at 1.50 Å, 1 Zn at 2.17 Å, 2 Na at 2.46–2.52 Å
O ×4 at 0.4119 0.9090 0.7481; neighbours 1 Si at 1.69 Å, 1 Ta at 1.96 Å, 3 Na at 2.51–2.76 Å
O ×4 at 0.3464 0.1880 0.7436; neighbours 1 P at 1.56 Å, 1 Ta at 2.05 Å, 2 Na at 2.48–2.58 Å
O ×4 at 0.2434 0.9458 0.7505; neighbours 1 P at 1.56 Å, 1 Ta at 2.07 Å, 2 Na at 2.46–2.55 Å
Volume 246.2 Å³ per formula unit, formation energy -52.29 eV per formula unit

---

Na9Zn2Ta4Si6P3O36
Space group P1 (No. 1), 360 atoms in the conventional cell
Cell: a = 8.913 Å, b = 21.944 Å, c = 23.459 Å, α = 89.93 °, β = 79.23 °, γ = 89.76 °
Na: neighbours 5 to 10 O at 2.20–3.04 Å
Ta: neighbours 6 O at 1.85–2.13 Å
Zn: neighbours 4 to 6 O at 1.88–2.35 Å
Si: neighbours 4 O at 1.56–1.69 Å
P: neighbours 4 O at 1.48–1.59 Å
O: neighbours 0 to 1 P at 1.48–1.59 Å, 0 to 1 Zn at 1.88–2.35 Å, 0 to 4 Na at 2.20–3.04 Å, 0 to 1 Si at 1.56–1.69 Å, 0 to 1 Ta at 1.85–2.13 Å
Volume 751.2 Å³ per formula unit, formation energy -165.96 eV per formula unit

---

Na3Zn2Ta10Si3P15O72
Space group P1 (No. 1), 105 atoms in the conventional cell
Cell: a = 8.669 Å, b = 8.674 Å, c = 22.077 Å, α = 89.79 °, β = 89.86 °, γ = 60.04 °
Na: neighbours 6 O at 2.31–2.68 Å
Ta: neighbours 6 O at 1.86–2.07 Å
Zn: neighbours 6 O at 2.02–2.15 Å
Si: neighbours 4 O at 1.60–1.63 Å
P: neighbours 4 O at 1.47–1.58 Å
O: neighbours 0 to 1 P at 1.47–1.58 Å, 0 to 1 Ta at 1.86–2.07 Å, 0 to 1 Si at 1.60–1.63 Å, 0 to 1 Zn at 2.02–2.15 Å, 0 to 1 Na at 2.31–2.68 Å
Volume 1438.2 Å³ per formula unit, formation energy -290.76 eV per formula unit

---

Na3Zr2Ta2Si3P3O24
Space group P1 (No. 1), 111 atoms in the conventional cell
Cell: a = 8.808 Å, b = 8.846 Å, c = 22.275 Å, α = 90.21 °, β = 90.13 °, γ = 119.76 °
Na: neighbours 6 to 8 O at 2.32–3.03 Å
Zr: neighbours 6 O at 1.94–2.24 Å
Ta: neighbours 6 O at 1.88–2.08 Å
Si: neighbours 4 O at 1.59–1.66 Å
P: neighbours 4 O at 1.51–1.54 Å
O: neighbours 0 to 1 P at 1.51–1.54 Å, 0 to 1 Ta at 1.88–2.08 Å, 0 to 1 Si at 1.59–1.66 Å, 0 to 2 Na at 2.32–3.03 Å, 0 to 1 Zr at 1.94–2.24 Å
Volume 502.2 Å³ per formula unit, formation energy -111.56 eV per formula unit

---

Na2ZrTaSi2PO12
Space group Cc (No. 9), 76 atoms in the conventional cell
Cell: a = 15.375 Å, b = 8.947 Å, c = 9.024 Å, β = 125.01 °
Na ×4 at 0.6819 0.5585 0.7578; neighbours 8 O at 2.38–3.04 Å
Na ×4 at 0.7619 0.7706 0.4993; neighbours 6 O at 2.37–2.76 Å
Zr ×4 at 0.1043 0.2513 0.0672; neighbours 6 O at 1.95–2.14 Å
Ta ×4 at 0.8935 0.7482 0.9352; neighbours 6 O at 1.92–2.10 Å
Si ×4 at 0.9972 0.9607 0.7572; neighbours 4 O at 1.60–1.65 Å
Si ×4 at 0.3519 0.9021 0.7402; neighbours 4 O at 1.59–1.65 Å
P ×4 at 0.6475 0.8928 0.7531; neighbours 4 O at 1.50–1.56 Å
O ×4 at 0.6591 0.8505 0.9249; neighbours 1 P at 1.50 Å, 1 Zr at 2.09 Å
O ×4 at 0.5779 0.5531 0.9383; neighbours 1 Si at 1.60 Å, 1 Zr at 2.03 Å, 2 Na at 2.56–2.86 Å
O ×4 at 0.4646 0.8409 0.9017; neighbours 1 Si at 1.59 Å, 1 Zr at 1.95 Å
O ×4 at 0.3392 0.1334 0.0494; neighbours 1 Si at 1.65 Å, 1 Ta at 1.95 Å, 1 Na at 2.43 Å
O ×4 at 0.4307 0.4191 0.0885; neighbours 1 Si at 1.65 Å, 1 Ta at 1.92 Å
O ×4 at 0.5399 0.1685 0.0872; neighbours 1 P at 1.56 Å, 1 Ta at 1.98 Å, 1 Na at 3.04 Å
O ×4 at 0.2596 0.1695 0.2505; neighbours 1 Si at 1.61 Å, 1 Zr at 2.11 Å, 2 Na at 2.38–2.40 Å
O ×4 at 0.0713 0.1450 0.2295; neighbours 1 Si at 1.61 Å, 1 Zr at 2.04 Å, 2 Na at 2.40–2.76 Å
O ×4 at 0.6571 0.9403 0.2435; neighbours 1 P at 1.51 Å, 1 Zr at 2.14 Å, 1 Na at 2.44 Å
O ×4 at 0.7343 0.8111 0.7477; neighbours 1 P at 1.55 Å, 1 Ta at 2.10 Å, 2 Na at 2.42–2.54 Å
O ×4 at 0.9143 0.8618 0.7719; neighbours 1 Si at 1.62 Å, 1 Ta at 1.96 Å, 1 Na at 2.37 Å
O ×4 at 0.3462 0.0840 0.7567; neighbours 1 Si at 1.64 Å, 1 Ta at 1.98 Å, 2 Na at 2.53 Å
Volume 254.2 Å³ per formula unit, formation energy -57.29 eV per formula unit

---

Na2Ti2SiP2O12
Space group Cc (No. 9), 228 atoms in the conventional cell
Cell: a = 14.921 Å, b = 8.653 Å, c = 21.568 Å, β = 90.29 °
Na ×4 at 0.8187 0.8273 0.7556; neighbours 8 O at 2.35–2.72 Å
Na ×4 at 0.6510 0.3079 0.4125; neighbours 8 O at 2.30–2.89 Å
Na ×4 at 0.3487 0.3200 0.0822; neighbours 8 O at 2.29–2.77 Å
Na ×4 at 0.4994 0.4900 0.4998; neighbours 6 O at 2.37–2.50 Å
Na ×4 at 0.3328 0.9965 0.1670; neighbours 6 O at 2.38–2.52 Å
Na ×4 at 0.6571 0.0421 0.8322; neighbours 6 O at 2.35–2.64 Å
Ti ×4 at 0.0035 0.0014 0.6447; neighbours 6 O at 1.80–2.02 Å
Ti ×4 at 0.4985 0.4970 0.3540; neighbours 6 O at 1.87–2.07 Å
Ti ×4 at 0.3284 0.9963 0.3124; neighbours 6 O at 1.85–2.04 Å
Ti ×4 at 0.3376 0.9988 0.0217; neighbours 6 O at 1.87–2.06 Å
Ti ×4 at 0.6704 0.0044 0.9787; neighbours 6 O at 1.78–2.09 Å
Ti ×4 at 0.6675 0.9908 0.6875; neighbours 6 O at 1.85–2.06 Å
Si ×4 at 0.6434 0.6525 0.7534; neighbours 4 O at 1.61–1.63 Å
Si ×4 at 0.3363 0.7050 0.4192; neighbours 4 O at 1.60–1.64 Å
Si ×4 at 0.8132 0.1522 0.0869; neighbours 4 O at 1.60–1.65 Å
P ×4 at 0.3566 0.6564 0.7454; neighbours 4 O at 1.51–1.55 Å
P ×4 at 0.5017 0.2171 0.7499; neighbours 4 O at 1.51–1.54 Å
P ×4 at 0.1888 0.1413 0.4162; neighbours 4 O at 1.52–1.54 Å
P ×4 at 0.4774 0.1392 0.4162; neighbours 4 O at 1.52–1.54 Å
P ×4 at 0.5233 0.1463 0.0825; neighbours 4 O at 1.51–1.54 Å
P ×4 at 0.6655 0.7142 0.0803; neighbours 4 O at 1.52 Å
O ×4 at 0.4039 0.6227 0.6841; neighbours 1 P at 1.53 Å, 1 Ti at 2.01 Å, 1 Na at 2.39 Å
O ×4 at 0.4785 0.3247 0.6954; neighbours 1 P at 1.54 Å, 1 Ti at 1.92 Å, 1 Na at 2.72 Å
O ×4 at 0.0878 0.0826 0.6948; neighbours 1 Si at 1.63 Å, 1 Ti at 1.80 Å
O ×4 at 0.5914 0.3856 0.3166; neighbours 1 Si at 1.61 Å, 1 Ti at 1.87 Å, 1 Na at 2.34 Å
O ×4 at 0.5160 0.6838 0.3083; neighbours 1 P at 1.54 Å, 1 Ti at 1.91 Å
O ×4 at 0.9082 0.9235 0.2989; neighbours 1 P at 1.55 Å, 1 Ti at 1.90 Å, 1 Na at 2.70 Å
O ×4 at 0.2383 0.1124 0.3550; neighbours 1 P at 1.54 Å, 1 Ti at 1.92 Å
O ×4 at 0.3175 0.8190 0.3599; neighbours 1 Si at 1.64 Å, 1 Ti at 1.85 Å, 2 Na at 2.58–2.74 Å
O ×4 at 0.4246 0.0793 0.3609; neighbours 1 P at 1.52 Å, 1 Ti at 1.91 Å
O ×4 at 0.4268 0.8987 0.9762; neighbours 1 P at 1.54 Å, 1 Ti at 1.87 Å
O ×4 at 0.3480 0.1943 0.9817; neighbours 1 Si at 1.61 Å, 1 Ti at 1.91 Å, 1 Na at 2.43 Å
O ×4 at 0.2420 0.9330 0.9692; neighbours 1 P at 1.53 Å, 1 Ti at 1.90 Å, 1 Na at 2.89 Å
O ×4 at 0.5731 0.0974 0.0249; neighbours 1 P at 1.51 Å, 1 Ti at 1.94 Å
O ×4 at 0.6516 0.7964 0.0179; neighbours 1 P at 1.54 Å, 1 Ti at 2.01 Å, 1 Na at 2.45 Å
O ×4 at 0.7552 0.0670 0.0315; neighbours 1 Si at 1.65 Å, 1 Ti at 1.78 Å, 1 Na at 2.77 Å
O ×4 at 0.7592 0.8802 0.6511; neighbours 1 Si at 1.63 Å, 1 Ti at 1.85 Å, 1 Na at 2.46 Å
O ×4 at 0.6814 0.1668 0.6315; neighbours 1 P at 1.53 Å, 1 Ti at 1.96 Å, 1 Na at 2.72 Å
O ×4 at 0.5722 0.9093 0.6411; neighbours 1 P at 1.53 Å, 1 Ti at 1.87 Å
O ×4 at 0.9077 0.9362 0.5864; neighbours 1 Si at 1.60 Å, 1 Ti at 1.98 Å, 2 Na at 2.29–2.37 Å
O ×4 at 0.5830 0.3861 0.5913; neighbours 1 P at 1.52 Å, 1 Ti at 1.94 Å, 1 Na at 2.50 Å
O ×4 at 0.5137 0.6771 0.5832; neighbours 1 P at 1.54 Å, 1 Ti at 2.02 Å, 2 Na at 2.43–2.46 Å
O ×4 at 0.0977 0.0608 0.4161; neighbours 1 P at 1.53 Å, 1 Ti at 2.07 Å, 2 Na at 2.33–2.41 Å
O ×4 at 0.4217 0.5956 0.4097; neighbours 1 Si at 1.60 Å, 1 Ti at 1.87 Å, 1 Na at 2.43 Å
O ×4 at 0.4874 0.3155 0.4137; neighbours 1 P at 1.53 Å, 1 Ti at 2.04 Å, 2 Na at 2.40–2.44 Å
O ×4 at 0.2437 0.9208 0.2529; neighbours 1 Si at 1.62 Å, 1 Ti at 1.91 Å, 2 Na at 2.38–2.42 Å
O ×4 at 0.4183 0.8838 0.2574; neighbours 1 P at 1.53 Å, 1 Ti at 2.04 Å, 2 Na at 2.36–2.52 Å
O ×4 at 0.3498 0.1703 0.2530; neighbours 1 P at 1.51 Å, 1 Ti at 2.00 Å, 1 Na at 2.40 Å
O ×4 at 0.4284 0.0777 0.0842; neighbours 1 P at 1.54 Å, 1 Ti at 2.02 Å, 2 Na at 2.40 Å
O ×4 at 0.2498 0.1133 0.0793; neighbours 1 P at 1.53 Å, 1 Ti at 2.06 Å, 2 Na at 2.32–2.47 Å
O ×4 at 0.3209 0.8349 0.0776; neighbours 1 Si at 1.60 Å, 1 Ti at 1.88 Å, 1 Na at 2.39 Å
O ×4 at 0.5707 0.9329 0.9163; neighbours 1 P at 1.52 Å, 1 Ti at 2.09 Å, 2 Na at 2.41–2.42 Å
O ×4 at 0.7458 0.8998 0.9217; neighbours 1 Si at 1.63 Å, 1 Ti at 1.90 Å, 2 Na at 2.30–2.64 Å
O ×4 at 0.6784 0.1853 0.9236; neighbours 1 P at 1.52 Å, 1 Ti at 1.97 Å, 1 Na at 2.35 Å
O ×4 at 0.7636 0.0812 0.7462; neighbours 1 P at 1.53 Å, 1 Ti at 2.06 Å, 2 Na at 2.35–2.47 Å
O ×4 at 0.5853 0.1229 0.7397; neighbours 1 P at 1.51 Å, 1 Ti at 2.02 Å, 1 Na at 2.37 Å
O ×4 at 0.6560 0.8392 0.7503; neighbours 1 Si at 1.63 Å, 1 Ti at 1.89 Å, 2 Na at 2.43–2.49 Å
Volume 232.1 Å³ per formula unit, formation energy -54.62 eV per formula unit